Median bond lengths in relaxed crystals (computed, from a machine-learned potential)

- Si–F: neighbours 4, average length, median 1.55 Å, average length, middle 80% 1.55–1.55 Å, crystals 5, example SiN4O3F6
- Si–F: neighbours 6, average length, median 1.69 Å, average length, middle 80% 1.68–1.69 Å, crystals 59, example H14SiO6F6